## Reactions of solids, 0 K (computed)

BeSe + CaF2 = BeF2 + CaSe   −11 ± 3 kcal/mol
6 BeS + Hf3N4 = 2 Be3N2 + 3 HfS2   −2 ± 15 kcal/mol
2 SrO + ZrF4 = 2 SrF2 + ZrO2   −110 ± 3 kcal/mol

* * *

2 RbF + Ag2Te → Rb2Te + 2 AgF   4.15 ± 0.2 eV
3 SrS + 2 LuBr3 → 3 SrBr2 + Lu2S3   -2.93 ± 0.3 eV
6 RbF + Al2S3 → 3 Rb2S + 2 AlF3   -1.03 ± 0.4 eV
3 BaF2 + 2 GaCl3 → 3 BaCl2 + 2 GaF3   -1.86 ± 0.12 eV
ScF3 + YI3 → ScI3 + YF3   0.50 ± 0.06 eV
2 RbF + SrBr2 → 2 RbBr + SrF2   -1.90 ± 0.05 eV
LaF3 + NdN → LaN + NdF3   0.60 ± 0.2 eV
3 K2Te + 2 GaN → 2 K3N + Ga2Te3   15.21 ± 0.4 eV

* * *

2 K2S + ZrF4 ⟶ 4 KF + ZrS2   -132 ± 20 kJ/mol
Ca3N2 + 2 GaI3 ⟶ 3 CaI2 + 2 GaN   -1019 ± 40 kJ/mol
Cs2Se + SrF2 ⟶ 2 CsF + SrSe   36 ± 17 kJ/mol
Cd3N2 + 2 LaI3 ⟶ 3 CdI2 + 2 LaN   -43 ± 40 kJ/mol
3 Cs2Se + Lu2Te3 ⟶ 3 Cs2Te + Lu2Se3   -203 ± 40 kJ/mol
4 K3N + 3 ZrCl4 ⟶ 12 KCl + Zr3N4   -4158 ± 100 kJ/mol
3 CaF2 + 2 LaCl3 ⟶ 3 CaCl2 + 2 LaF3   -3 ± 12 kJ/mol
3 Rb2Se + 2 YBr3 ⟶ 6 RbBr + Y2Se3   -638 ± 50 kJ/mol
2 KF + SrBr2 ⟶ 2 KBr + SrF2   -160 ± 5 kJ/mol
Na2Te + BaSe ⟶ Na2Se + BaTe   11 ± 14 kJ/mol